Crystal structures (calculated, ±0.07 eV per atom)

UAuAl
Space group Immm (No. 71), 12 atoms in the conventional cell
Cell: a = 4.753 Å, b = 5.809 Å, c = 8.374 Å
U ×4 at 0.5000 0.2400 0.5000; neighbours 8 U at 2.79–4.82 Å, 6 Au at 3.12 Å, 6 Al at 3.13 Å
Al ×4 at 0.0000 0.5000 0.3356; neighbours 4 Au at 2.73–2.91 Å, 1 Al at 2.75 Å, 6 U at 3.13 Å
Au ×4 at 0.5000 0.5000 0.1741; neighbours 4 Al at 2.73–2.91 Å, 1 Au at 2.92 Å, 6 U at 3.12 Å
Volume 57.8 Å³ per formula unit, formation energy -1.19 eV per formula unit

---

YAuAl
Space group Pnma (No. 62), 12 atoms in the conventional cell
Cell: a = 7.137 Å, b = 4.425 Å, c = 7.702 Å
Y ×4 at 0.5067 0.7500 0.7004; neighbours 6 Au at 3.01–3.40 Å, 6 Al at 3.08–3.29 Å, 6 Y at 3.65–4.42 Å
Al ×4 at 0.6774 0.7500 0.0801; neighbours 4 Au at 2.59–2.78 Å, 6 Y at 3.08–3.29 Å
Au ×4 at 0.7876 0.7500 0.4081; neighbours 4 Al at 2.59–2.78 Å, 6 Y at 3.01–3.40 Å
Volume 60.8 Å³ per formula unit, formation energy -2.56 eV per formula unit

---

YAu2Al
Space group Fm-3m (No. 225), 16 atoms in the conventional cell
Cell: a = 6.734 Å
Y ×4 at 0.0000 0.0000 0.5000; neighbours 8 Au at 2.92 Å, 6 Al at 3.37 Å
Al ×4 at 0.0000 0.0000 0.0000; neighbours 8 Au at 2.92 Å, 6 Y at 3.37 Å
Au ×8 at 0.2500 0.7500 0.7500; neighbours 4 Y at 2.92 Å, 4 Al at 2.92 Å, 6 Au at 3.37 Å
Volume 76.3 Å³ per formula unit, formation energy -2.76 eV per formula unit